# Crystal structures (calculated, ±0.07 eV/atom)

Au3Sb2F18
Space group P2_1/c (No. 14), 46 atoms in the conventional cell
Cell: a = 9.029 Å, b = 8.382 Å, c = 10.000 Å, β = 119.85 °
Sb ×4 at 0.8619 0.8756 0.7209; neighbours 6 F at 1.85–2.02 Å
Au ×2 at 0.5000 0.5000 0.5000; neighbours 4 F at 2.13 Å
Au ×4 at 0.6678 0.1680 0.3684; neighbours 4 F at 1.87–1.98 Å
F ×4 at 0.9421 0.0553 0.8440; neighbours 1 Sb at 1.85 Å
F ×4 at 0.0288 0.8946 0.6651; neighbours 1 Sb at 1.86 Å
F ×4 at 0.5975 0.2102 0.6902; neighbours 1 Au at 1.87 Å
F ×4 at 0.6420 0.5183 0.7444; neighbours 2 Au at 1.93–2.13 Å
F ×4 at 0.6893 0.1414 0.9868; neighbours 2 Au at 1.94–2.14 Å
F ×4 at 0.7496 0.7188 0.5704; neighbours 1 Sb at 1.87 Å
F ×4 at 0.7207 0.4711 0.0472; neighbours 1 Au at 1.98 Å, 1 Sb at 2.02 Å
F ×4 at 0.9832 0.7693 0.3784; neighbours 1 Sb at 1.85 Å
F ×4 at 0.6721 0.6267 0.2495; neighbours 1 Sb at 1.87 Å
Volume 328.2 Å³ per formula unit, formation energy -1.682 eV/atom

TaRu3
Space group P6_3/mmc (No. 194), 8 atoms in the conventional cell
Cell: a = 5.528 Å, c = 4.362 Å
Ta ×2 at 0.6667 0.3333 0.2500; neighbours 12 Ru at 2.71–2.76 Å, 6 Ta at 3.87 Å
Ru ×6 at 0.3321 0.1661 0.7500; neighbours 8 Ru at 2.70–2.77 Å, 4 Ta at 2.71–2.76 Å
Volume 57.7 Å³ per formula unit, formation energy -0.182 eV/atom

UCuGa
Space group P6_3/mmc (No. 194), 6 atoms in the conventional cell
Cell: a = 4.575 Å, c = 5.823 Å
U ×2 at 0.0000 0.0000 0.5000; neighbours 8 U at 2.91–4.58 Å, 6 Ga at 3.02 Å, 6 Cu at 3.02 Å
Ga ×2 at 0.6667 0.3333 0.7500; neighbours 5 Cu at 2.64–2.91 Å, 6 U at 3.02 Å
Cu ×2 at 0.6667 0.3333 0.2500; neighbours 5 Ga at 2.64–2.91 Å, 6 U at 3.02 Å
Volume 52.8 Å³ per formula unit, formation energy -0.240 eV/atom

LuRhSn
Space group P-62m (No. 189), 9 atoms in the conventional cell
Cell: a = 7.515 Å, c = 3.603 Å
Lu ×3 at 0.4004 0.4004 0.5000; neighbours 5 Rh at 2.92–3.01 Å, 6 Sn at 3.08–3.21 Å, 6 Lu at 3.60–3.98 Å
Sn ×3 at 0.7320 0.7320 0.0000; neighbours 4 Rh at 2.70–2.78 Å, 6 Lu at 3.08–3.21 Å
Rh ×2 at 0.6667 0.3333 0.0000; neighbours 3 Sn at 2.78 Å, 6 Lu at 2.92 Å
Rh ×1 at 0.0000 0.0000 0.5000; neighbours 6 Sn at 2.70 Å, 3 Lu at 3.01 Å
Volume 58.7 Å³ per formula unit, formation energy -0.972 eV/atom

EuHgSn
Space group P6_3mc (No. 186), 6 atoms in the conventional cell
Cell: a = 4.863 Å, c = 7.834 Å
Eu ×2 at 0.0000 0.0000 0.7521; neighbours 6 Hg at 3.21–3.67 Å, 6 Sn at 3.27–3.60 Å, 8 Eu at 3.92–4.86 Å
Sn ×2 at 0.6667 0.3333 0.9650; neighbours 4 Hg at 2.89–3.23 Å, 6 Eu at 3.27–3.60 Å
Hg ×2 at 0.6667 0.3333 0.5528; neighbours 4 Sn at 2.89–3.23 Å, 6 Eu at 3.21–3.67 Å
Volume 80.2 Å³ per formula unit, formation energy -0.719 eV/atom

CePd2Si2
Space group I4/mmm (No. 139), 10 atoms in the conventional cell
Cell: a = 4.192 Å, c = 9.924 Å
Ce ×2 at 0.5000 0.5000 0.5000; neighbours 10 Si at 3.19–3.78 Å, 8 Pd at 3.25 Å, 4 Ce at 4.19 Å
Si ×4 at 0.0000 0.0000 0.6193; neighbours 1 Si at 2.37 Å, 4 Pd at 2.46 Å, 5 Ce at 3.19–3.78 Å
Pd ×4 at 0.0000 0.5000 0.7500; neighbours 4 Si at 2.46 Å, 4 Pd at 2.96 Å, 4 Ce at 3.25 Å
Volume 87.2 Å³ per formula unit, formation energy -0.993 eV/atom

# Crystal structures (±0.05 eV per atom)

BiF3
Space group Pc (No. 7), 16 atoms in the conventional cell
Cell: a = 6.911 Å, b = 5.786 Å, c = 6.270 Å, β = 106.69 °
Bi ×2 at 0.3719 0.7661 0.6788; neighbours 8 F at 2.12–2.81 Å
Bi ×2 at 0.8719 0.7342 0.1786; neighbours 7 F at 2.12–2.64 Å
F ×2 at 0.6858 0.3422 0.2998; neighbours 2 Bi at 2.17–2.39 Å
F ×2 at 0.4109 0.5138 0.9774; neighbours 2 Bi at 2.12–2.33 Å
F ×2 at 0.1851 0.8443 0.3002; neighbours 3 Bi at 2.17–2.81 Å
F ×2 at 0.0333 0.5269 0.5415; neighbours 3 Bi at 2.19–2.64 Å
F ×2 at 0.5318 0.9705 0.0434; neighbours 3 Bi at 2.19–2.64 Å
F ×2 at 0.9092 0.9831 0.4800; neighbours 2 Bi at 2.12–2.33 Å
Volume 60.0 Å³ per formula unit, formation energy -9.36 eV per formula unit

Tb11In6Si4
Space group I4/mmm (No. 139), 84 atoms in the conventional cell
Cell: a = 11.431 Å, c = 16.075 Å
Tb ×16 at 0.7499 0.5000 0.1855; neighbours 3 Si at 3.04–3.18 Å, 4 In at 3.34–3.40 Å, 10 Tb at 3.61–4.54 Å
Tb ×16 at 0.3486 0.0000 0.8990; neighbours 3 Si at 2.95 Å, 4 In at 3.08–3.34 Å, 9 Tb at 3.25–4.75 Å
Tb ×8 at 0.8335 0.8335 0.5000; neighbours 4 Si at 2.80–3.32 Å, 3 In at 3.32–3.43 Å, 10 Tb at 3.66–4.15 Å
Tb ×4 at 0.5000 0.5000 0.3305; neighbours 8 In at 3.34–3.42 Å, 1 Si at 3.37 Å, 8 Tb at 3.69–4.13 Å
In ×16 at 0.7065 0.7065 0.3294; neighbours 2 In at 2.91–3.02 Å, 8 Tb at 3.08–3.43 Å
In ×8 at 0.6282 0.6282 0.5000; neighbours 4 In at 2.93–3.02 Å, 7 Tb at 3.32–3.42 Å
Si ×8 at 0.0000 0.6536 0.5000; neighbours 8 Tb at 2.80–3.18 Å
Si ×4 at 0.0000 0.0000 0.6209; neighbours 9 Tb at 3.04–3.37 Å
Si ×4 at 0.5000 0.0000 0.7500; neighbours 8 Tb at 2.95–3.04 Å
Volume 525.1 Å³ per formula unit, formation energy -15.04 eV per formula unit
Same arrangement of atoms: Ho11In6Ge4, Tb11In6Ge4, Dy11In6Si4, Sm11In6Ge4